Crystal structures (calculated, from a machine-learned potential, ±5 kJ/mol per atom)

### C
Space group C2/m (No. 12), 4 atoms in the conventional cell
Cell: a = 4.254 Å, b = 2.456 Å, c = 3.601 Å, β = 112.67 °
C ×4 at 0.1666 0.0000 0.4999; neighbours 3 C at 1.42 Å
Volume 8.7 Å³ per formula unit, formation energy 0 kJ/mol

---

### Na5Ca2In2P3S3O24
Space group P1 (No. 1), 117 atoms in the conventional cell
Cell: a = 9.007 Å, b = 9.010 Å, c = 22.298 Å, α = 88.62 °, β = 88.29 °, γ = 60.26 °
Na: neighbours 5 to 8 O at 2.26–3.05 Å
Ca: neighbours 6 O at 2.17–2.50 Å
In: neighbours 6 O at 2.02–2.34 Å
P: neighbours 4 O at 1.50–1.57 Å
S: neighbours 4 O at 1.44–1.49 Å
O: neighbours 0 to 1 P at 1.50–1.57 Å, 0 to 1 Ca at 2.17–2.50 Å, 0 to 3 Na at 2.26–3.05 Å, 0 to 1 S at 1.44–1.49 Å, 0 to 1 In at 2.02–2.34 Å
Volume 523.5 Å³ per formula unit, formation energy −8814 kJ/mol

---

### KMo2C4O11
Space group P-1 (No. 2), 36 atoms in the conventional cell
Cell: a = 7.685 Å, b = 8.275 Å, c = 8.315 Å, α = 87.26 °, β = 81.75 °, γ = 85.45 °
K ×2 at 0.1969 0.6713 0.0837; neighbours 8 O at 2.67–3.01 Å
Mo ×2 at 0.3055 0.3168 0.7491; neighbours 6 O at 1.69–2.44 Å
Mo ×2 at 0.5091 0.6237 0.6440; neighbours 6 O at 1.69–2.40 Å
C ×2 at 0.0381 0.2567 0.5040; neighbours 1 O at 1.24 Å, 2 C at 1.45–1.49 Å
C ×2 at 0.9955 0.2029 0.2667; neighbours 1 O at 1.19 Å, 2 C at 1.49–1.56 Å
C ×2 at 0.9098 0.1565 0.4431; neighbours 1 O at 1.19 Å, 2 C at 1.49–1.56 Å
C ×2 at 0.8882 0.6944 0.6594; neighbours 1 O at 1.25 Å, 2 C at 1.45–1.49 Å
O ×2 at 0.5171 0.4069 0.7658; neighbours 2 Mo at 1.87–2.02 Å, 1 K at 2.70 Å
O ×2 at 0.3307 0.5495 0.5585; neighbours 3 Mo at 1.79–2.44 Å
O ×2 at 0.7682 0.6080 0.7221; neighbours 1 C at 1.25 Å, 1 Mo at 2.17 Å, 1 K at 2.77 Å
O ×2 at 0.3995 0.2413 0.5168; neighbours 2 Mo at 1.80–2.07 Å
O ×2 at 0.3183 0.1370 0.8533; neighbours 1 Mo at 1.69 Å
O ×2 at 0.7959 0.0724 0.5010; neighbours 1 C at 1.19 Å
O ×2 at 0.0636 0.2781 0.6456; neighbours 1 C at 1.24 Å, 1 Mo at 2.21 Å, 1 K at 2.81 Å
O ×2 at 0.1548 0.4402 0.8696; neighbours 1 Mo at 1.72 Å, 2 K at 2.74–2.89 Å
O ×2 at 0.9772 0.1638 0.1342; neighbours 1 C at 1.19 Å, 1 K at 2.67 Å
O ×2 at 0.4128 0.7438 0.7956; neighbours 1 Mo at 1.69 Å, 1 K at 2.78 Å
O ×2 at 0.6763 0.0122 0.8324; neighbours 1 K at 3.01 Å
Volume 260.7 Å³ per formula unit, formation energy −1908 kJ/mol

---

### ZrN2O9
Space group P-1 (No. 2), 48 atoms in the conventional cell
Cell: a = 7.539 Å, b = 8.525 Å, c = 10.946 Å, α = 79.66 °, β = 88.17 °, γ = 81.78 °
Zr ×2 at 0.0492 0.9734 0.8715; neighbours 8 O at 1.92–2.59 Å
Zr ×2 at 0.8583 0.4299 0.5828; neighbours 7 O at 1.93–2.42 Å
N ×2 at 0.1651 0.6664 0.8462; neighbours 3 O at 1.19–1.30 Å
N ×2 at 0.4575 0.1048 0.8487; neighbours 2 O at 1.18–1.21 Å
N ×2 at 0.7129 0.4968 0.7990; neighbours 3 O at 1.19–1.30 Å
N ×2 at 0.6127 0.3243 0.4585; neighbours 3 O at 1.20–1.29 Å
O ×2 at 0.2140 0.1078 0.2303; neighbours 1 O at 1.29 Å, 1 Zr at 2.54 Å
O ×2 at 0.0984 0.0665 0.4142; neighbours 1 O at 1.24 Å
O ×2 at 0.1623 0.9931 0.0285; neighbours 2 Zr at 1.92–1.99 Å
O ×2 at 0.9687 0.1863 0.7259; neighbours 1 O at 1.34 Å, 2 Zr at 2.22–2.42 Å
O ×2 at 0.0696 0.2314 0.8080; neighbours 1 O at 1.34 Å, 1 Zr at 2.21 Å
O ×2 at 0.0867 0.3608 0.5099; neighbours 2 Zr at 1.93–1.98 Å
O ×2 at 0.1646 0.7872 0.7549; neighbours 1 N at 1.30 Å, 1 Zr at 2.27 Å
O ×2 at 0.0977 0.7089 0.9467; neighbours 1 N at 1.29 Å, 1 Zr at 2.24 Å
O ×2 at 0.2225 0.5321 0.8371; neighbours 1 N at 1.19 Å
O ×2 at 0.3734 0.0175 0.8047; neighbours 1 N at 1.21 Å, 1 Zr at 2.59 Å
O ×2 at 0.4261 0.1852 0.9259; neighbours 1 N at 1.18 Å
O ×2 at 0.7763 0.8874 0.6534; neighbours 2 O at 1.24–1.29 Å
O ×2 at 0.6545 0.3943 0.7445; neighbours 1 N at 1.28 Å, 1 Zr at 2.31 Å
O ×2 at 0.8560 0.5488 0.7458; neighbours 1 N at 1.30 Å, 1 Zr at 2.20 Å
O ×2 at 0.6450 0.5437 0.8877; neighbours 1 N at 1.19 Å
O ×2 at 0.7103 0.2295 0.5413; neighbours 1 N at 1.28 Å, 1 Zr at 2.29 Å
O ×2 at 0.6563 0.4674 0.4350; neighbours 1 N at 1.29 Å, 1 Zr at 2.21 Å
O ×2 at 0.4908 0.2861 0.4086; neighbours 1 N at 1.20 Å
Volume 171.2 Å³ per formula unit, formation energy −963 kJ/mol

---

### Tb5B8Si2
Space group P4/mbm (No. 127), 30 atoms in the conventional cell
Cell: a = 7.211 Å, c = 8.108 Å
Tb ×8 at 0.6817 0.1817 0.2258; neighbours 9 B at 2.64–2.96 Å, 3 Si at 3.04–3.12 Å, 9 Tb at 3.45–4.45 Å
Tb ×2 at 0.0000 0.0000 0.5000; neighbours 2 B at 2.74 Å, 4 Si at 2.90 Å, 8 Tb at 3.45 Å
Si ×4 at 0.1152 0.6152 0.5000; neighbours 1 Si at 2.35 Å, 8 Tb at 2.90–3.12 Å
B ×8 at 0.1724 0.0385 0.0000; neighbours 5 B at 1.76–1.83 Å, 4 Tb at 2.64–2.73 Å
B ×4 at 0.0897 0.5897 0.0000; neighbours 3 B at 1.76–1.83 Å, 6 Tb at 2.76–2.96 Å
B ×4 at 0.0000 0.0000 0.1620; neighbours 4 B at 1.83 Å, 5 Tb at 2.69–2.74 Å
Volume 210.8 Å³ per formula unit, formation energy −1042 kJ/mol

---

### Mo3Cl7O4
Space group C2/c (No. 15), 112 atoms in the conventional cell
Cell: a = 15.306 Å, b = 9.056 Å, c = 17.424 Å, β = 95.97 °
Mo ×8 at 0.2213 0.8249 0.0889; neighbours 5 Cl at 2.32–2.51 Å, 3 Mo at 2.51–2.79 Å
Mo ×8 at 0.7384 0.0602 0.0495; neighbours 5 Cl at 2.35–2.51 Å, 3 Mo at 2.51–2.82 Å
Mo ×8 at 0.3954 0.7743 0.0337; neighbours 1 O at 1.67 Å, 5 Cl at 2.41–3.15 Å, 2 Mo at 2.79–2.82 Å
Cl ×8 at 0.3418 0.0083 0.0750; neighbours 3 Mo at 2.41–2.51 Å
Cl ×8 at 0.3358 0.6665 0.1549; neighbours 3 Mo at 2.44–2.58 Å
Cl ×8 at 0.1193 0.9873 0.0062; neighbours 3 Mo at 2.47–2.51 Å
Cl ×8 at 0.6349 0.1251 0.1399; neighbours 3 Mo at 2.42–3.15 Å
Cl ×8 at 0.5220 0.8001 0.1534; neighbours 1 O at 1.61 Å, 1 Mo at 2.71 Å
Cl ×8 at 0.2006 0.9474 0.2029; neighbours 1 Mo at 2.32 Å
Cl ×8 at 0.7346 0.8195 0.0987; neighbours 1 Mo at 2.35 Å
O ×8 at 0.4333 0.2437 0.1851; neighbours 1 O at 1.21 Å
O ×8 at 0.4601 0.3560 0.1586; neighbours 1 O at 1.21 Å
O ×8 at 0.5356 0.6472 0.1999; neighbours 1 Cl at 1.61 Å
O ×8 at 0.4803 0.1781 0.4857; neighbours 1 Mo at 1.67 Å
Volume 300.2 Å³ per formula unit, formation energy −755 kJ/mol

---

### Ce9DyO20
Space group P-1 (No. 2), 30 atoms in the conventional cell
Cell: a = 6.586 Å, b = 7.606 Å, c = 8.504 Å, α = 102.92 °, β = 97.41 °, γ = 106.78 °
Ce ×2 at 0.8005 0.6009 0.6012; neighbours 8 O at 2.32–2.34 Å
Ce ×1 at 0.0000 0.5000 0.0000; neighbours 8 O at 2.32–2.34 Å
Ce ×2 at 0.5997 0.1992 0.1995; neighbours 8 O at 2.32 Å
Ce ×2 at 0.8008 0.1000 0.6013; neighbours 8 O at 2.32–2.35 Å
Ce ×2 at 0.6008 0.7007 0.1996; neighbours 8 O at 2.32–2.35 Å
Dy ×1 at 0.0000 0.0000 0.0000; neighbours 8 O at 2.30 Å
O ×2 at 0.8501 0.3248 0.4495; neighbours 4 Ce at 2.33 Å
O ×2 at 0.6529 0.9259 0.0491; neighbours 1 Dy at 2.31 Å, 3 Ce at 2.33 Å
O ×2 at 0.9495 0.7770 0.1486; neighbours 1 Dy at 2.31 Å, 3 Ce at 2.32–2.34 Å
O ×2 at 0.8493 0.8249 0.4496; neighbours 4 Ce at 2.32 Å
O ×2 at 0.4507 0.5254 0.6503; neighbours 4 Ce at 2.32–2.34 Å
O ×2 at 0.6506 0.4249 0.0503; neighbours 4 Ce at 2.33 Å
O ×2 at 0.7519 0.3752 0.7504; neighbours 4 Ce at 2.32–2.35 Å
O ×2 at 0.2472 0.1234 0.2475; neighbours 1 Dy at 2.30 Å, 3 Ce at 2.33 Å
O ×2 at 0.4510 0.0252 0.6506; neighbours 4 Ce at 2.32–2.35 Å
O ×2 at 0.9502 0.2721 0.1481; neighbours 1 Dy at 2.30 Å, 3 Ce at 2.33 Å
Volume 388.9 Å³ per formula unit, formation energy −10799 kJ/mol

---

### Dy2P4O13
Space group C222_1 (No. 20), 76 atoms in the conventional cell
Cell: a = 7.034 Å, b = 17.289 Å, c = 8.578 Å
Dy ×8 at 0.2495 0.6465 0.3551; neighbours 7 O at 2.21–2.52 Å
P ×8 at 0.7409 0.6588 0.5002; neighbours 4 O at 1.49–1.61 Å
P ×8 at 0.7873 0.5643 0.7724; neighbours 4 O at 1.48–1.58 Å
O ×4 at 0.5000 0.9095 0.2500; neighbours 2 P at 1.57 Å
O ×8 at 0.4210 0.8518 0.5974; neighbours 1 P at 1.53 Å, 2 Dy at 2.35–2.52 Å
O ×8 at 0.7441 0.7270 0.6067; neighbours 1 P at 1.49 Å, 1 Dy at 2.21 Å
O ×8 at 0.5791 0.6570 0.3826; neighbours 1 P at 1.52 Å, 2 Dy at 2.34–2.38 Å
O ×8 at 0.2927 0.6161 0.6062; neighbours 1 P at 1.48 Å, 1 Dy at 2.24 Å
O ×8 at 0.7063 0.5830 0.6048; neighbours 2 P at 1.58–1.61 Å
O ×8 at 0.7703 0.5201 0.2021; neighbours 1 P at 1.48 Å, 1 Dy at 2.24 Å
Volume 260.8 Å³ per formula unit, formation energy −5531 kJ/mol